# Mixtures of solids and their lowest-energy products at 0 K (calculated)

2 GaCl3 + 3 Eu ⟶ 2 Ga + 3 EuCl2   -1432 ± 20 kJ/mol
TlBr + YbBr3: no products of lower energy found

---

# Crystal structures of GaCl3 (±7 meV/atom)

A) P-1, 113.2 Å³ per formula unit, energy above the lowest 0 meV/atom; a = 6.743 Å, b = 6.811 Å, c = 6.846 Å, α = 61.4 °, β = 60.5 °, γ = 60.6 °
   Ga (0.840, 0.089, 0.231): 4 Cl at 2.10–2.29 Å
   Cl (0.195, 0.178, 0.435): 1 Ga at 2.12 Å
   Cl (0.760, 0.001, 0.999): 2 Ga at 2.29 Å
   Cl (0.677, 0.452, 0.196): 1 Ga at 2.10 Å
B) C2/m, 113.3 Å³ per formula unit, energy above the lowest 0 meV/atom; a = 11.893 Å, b = 6.741 Å, c = 6.960 Å, β = 125.7 °
   Ga (0.660, 0.000, 0.231): 4 Cl at 2.10–2.29 Å
   Cl (0.000, 0.260, 0.000): 2 Ga at 2.29 Å
   Cl (0.806, 0.500, 0.434): 1 Ga at 2.12 Å
   Cl (0.176, 0.000, 0.804): 1 Ga at 2.10 Å

---

# Relaxed crystal structures (±3 kJ/mol per atom)

### GaN5S5Cl4
Space group Pnma (No. 62), 120 atoms in the conventional cell
Cell: a = 9.487 Å, b = 13.717 Å, c = 19.501 Å
Ga ×4 at 0.0371 0.7500 0.6247; neighbours 4 Cl at 2.17–2.19 Å
Ga ×4 at 0.9821 0.7500 0.1321; neighbours 4 Cl at 2.17–2.19 Å
S ×8 at 0.4499 0.8887 0.5434; neighbours 2 N at 1.58 Å
S ×8 at 0.7960 0.5048 0.4871; neighbours 2 N at 1.56 Å
S ×8 at 0.4997 0.1004 0.3112; neighbours 2 N at 1.56–1.58 Å
S ×8 at 0.7733 0.0268 0.7616; neighbours 2 N at 1.55–1.57 Å
S ×8 at 0.5666 0.1065 0.8678; neighbours 2 N at 1.56 Å
N ×8 at 0.1508 0.0772 0.6979; neighbours 2 S at 1.56 Å
N ×8 at 0.8223 0.9591 0.9415; neighbours 2 S at 1.56 Å
N ×8 at 0.9696 0.3673 0.1126; neighbours 2 S at 1.58 Å
N ×8 at 0.1036 0.0679 0.5588; neighbours 2 S at 1.57 Å
N ×8 at 0.8743 0.9721 0.8106; neighbours 2 S at 1.55 Å
Cl ×4 at 0.6204 0.7500 0.9789; neighbours 1 Ga at 2.17 Å
Cl ×8 at 0.0906 0.3801 0.3572; neighbours 1 Ga at 2.19 Å
Cl ×4 at 0.6565 0.7500 0.4408; neighbours 1 Ga at 2.18 Å
Cl ×4 at 0.4298 0.2500 0.7345; neighbours 1 Ga at 2.17 Å
Cl ×8 at 0.8521 0.8797 0.1150; neighbours 1 Ga at 2.19 Å
Cl ×4 at 0.7103 0.7500 0.8015; neighbours 1 Ga at 2.18 Å
Volume 317.2 Å³ per formula unit, formation energy 53 kJ/mol

### GaN2Se3Cl5
Space group P2_1/c (No. 14), 44 atoms in the conventional cell
Cell: a = 9.207 Å, b = 10.699 Å, c = 14.296 Å, β = 128.04 °
Ga ×4 at 0.2871 0.3630 0.8162; neighbours 4 Cl at 2.17–2.20 Å
Se ×4 at 0.6367 0.2496 0.6832; neighbours 1 N at 1.75 Å, 1 Se at 2.42 Å
Se ×4 at 0.1647 0.7764 0.1037; neighbours 1 N at 1.73 Å, 1 Cl at 2.26 Å, 1 Se at 2.42 Å
Se ×4 at 0.8316 0.4874 0.8177; neighbours 2 N at 1.71–1.77 Å
N ×4 at 0.6891 0.0923 0.1873; neighbours 2 Se at 1.71–1.75 Å
N ×4 at 0.8919 0.3802 0.9308; neighbours 2 Se at 1.73–1.77 Å
Cl ×4 at 0.6099 0.9799 0.7580; neighbours 1 Ga at 2.20 Å
Cl ×4 at 0.0161 0.2911 0.6725; neighbours 1 Ga at 2.17 Å
Cl ×4 at 0.5233 0.7056 0.5958; neighbours 1 Ga at 2.18 Å
Cl ×4 at 0.7317 0.5290 0.0635; neighbours 1 Ga at 2.17 Å
Cl ×4 at 0.0816 0.1331 0.9255; neighbours 1 Se at 2.26 Å
Volume 277.2 Å³ per formula unit, formation energy -345 kJ/mol

### GaNSe2Cl6
Space group P2_1/c (No. 14), 40 atoms in the conventional cell
Cell: a = 9.348 Å, b = 11.468 Å, c = 10.366 Å, β = 112.34 °
Ga ×4 at 0.3251 0.1943 0.0114; neighbours 4 Cl at 2.17–2.20 Å
Se ×4 at 0.2220 0.5435 0.0453; neighbours 1 N at 1.70 Å, 1 Cl at 2.16 Å
Se ×4 at 0.2772 0.6804 0.6167; neighbours 1 N at 1.70 Å, 1 Cl at 2.15 Å
N ×4 at 0.2798 0.6722 0.1299; neighbours 2 Se at 1.70 Å
Cl ×4 at 0.3299 0.4093 0.6881; neighbours 1 Ga at 2.17 Å
Cl ×4 at 0.3577 0.4112 0.3508; neighbours 1 Ga at 2.17 Å
Cl ×4 at 0.5084 0.1730 0.5757; neighbours 1 Ga at 2.20 Å
Cl ×4 at 0.8769 0.3657 0.5904; neighbours 1 Se at 2.15 Å
Cl ×4 at 0.1052 0.2879 0.9266; neighbours 1 Ga at 2.19 Å
Cl ×4 at 0.0728 0.9178 0.3329; neighbours 1 Se at 2.16 Å
Volume 256.9 Å³ per formula unit, formation energy -547 kJ/mol

### Rb2NaGaCl6
Space group Fm-3m (No. 225), 40 atoms in the conventional cell
Cell: a = 10.063 Å
Rb ×8 at 0.7500 0.2500 0.2500; neighbours 12 Cl at 3.56 Å
Na ×4 at 0.5000 0.0000 0.0000; neighbours 6 Cl at 2.68 Å
Ga ×4 at 0.0000 0.5000 0.5000; neighbours 6 Cl at 2.35 Å
Cl ×24 at 0.7335 0.5000 0.0000; neighbours 1 Ga at 2.35 Å, 1 Na at 2.68 Å, 4 Rb at 3.56 Å
Volume 254.7 Å³ per formula unit, formation energy -1853 kJ/mol
Same arrangement of atoms: Rb2AgNdCl6, Sr2TbTiO6, Eu2HoTaO6, Eu2BiSbO6

### Ga2Nb3Cl9
Space group C2/m (No. 12), 56 atoms in the conventional cell
Cell: a = 10.052 Å, b = 15.775 Å, c = 9.245 Å, β = 115.47 °
Nb ×4 at 0.1173 0.5000 0.8632; neighbours 5 Cl at 2.45–2.57 Å
Nb ×8 at 0.8627 0.5920 0.8545; neighbours 5 Cl at 2.44–2.61 Å
Ga ×8 at 0.8920 0.8407 0.6655
Cl ×4 at 0.0000 0.7171 0.0000; neighbours 2 Nb at 2.45 Å
Cl ×8 at 0.1902 0.2088 0.6665; neighbours 1 Nb at 2.61 Å
Cl ×8 at 0.7009 0.6094 0.9896; neighbours 2 Nb at 2.46 Å
Cl ×4 at 0.2658 0.5000 0.6960; neighbours 1 Nb at 2.57 Å
Cl ×4 at 0.3279 0.5000 0.3413; neighbours 2 Nb at 2.46 Å
Cl ×8 at 0.9758 0.6091 0.6695; neighbours 2 Nb at 2.44 Å
Volume 330.8 Å³ per formula unit, formation energy -1765 kJ/mol

### NiGa2Cl8
Space group C2/c (No. 15), 44 atoms in the conventional cell
Cell: a = 16.757 Å, b = 7.484 Å, c = 11.504 Å, β = 131.65 °
Ga ×8 at 0.0881 0.7471 0.0361; neighbours 4 Cl at 2.12–2.21 Å
Ni ×4 at 0.5000 0.5055 0.7500; neighbours 6 Cl at 2.40–2.43 Å
Cl ×8 at 0.6558 0.5085 0.5221; neighbours 1 Ga at 2.21 Å, 1 Ni at 2.40 Å
Cl ×8 at 0.3358 0.0078 0.4441; neighbours 1 Ga at 2.12 Å
Cl ×8 at 0.4131 0.2560 0.2742; neighbours 1 Ga at 2.20 Å, 1 Ni at 2.43 Å
Cl ×8 at 0.5735 0.7217 0.1954; neighbours 1 Ga at 2.21 Å, 1 Ni at 2.41 Å
Volume 269.5 Å³ per formula unit, formation energy -1371 kJ/mol

---

# Mixtures of solids and their lowest-energy products at 0 K

GaCl3 + Rh: no products of lower energy found

2 LuCl3 + 3 Sm = 2 Lu + 3 SmCl2
Formation energies (eV): LuCl3 -9.88; Sm 0.00; Lu 0.00; SmCl2 -8.31.
ΔE = 2×(0.00) + 3×(-8.31) − 2×(-9.88) − 3×(0.00) = -5.17 ± 0.2 eV

Tl2Te3 + 3 Zn = 2 Tl + 3 ZnTe
Formation energies (eV): Tl2Te3 -0.842; Zn 0.000; Tl 0.000; ZnTe -1.214.
ΔE = 2×(0.000) + 3×(-1.214) − 1×(-0.842) − 3×(0.000) ≈ -2.80 ± 0.3 eV

Tl2S + Ca = 2 Tl + CaS
Formation energies (eV): Tl2S -0.872; Ca 0.000; Tl 0.000; CaS -4.925.
ΔE = 2×(0.000) + 1×(-4.925) − 1×(-0.872) − 1×(0.000) ≈ -4.05 ± 0.14 eV

---

# Reactions of solids, 0 K

GaCl3 + CsCl -> CsGaCl4   -0.99 ± 0.04 eV
2 SrBr2 + TlBr -> TlSr2Br5   -0.13 ± 0.06 eV
MnO2 + 6 MgO -> Mg6MnO8   -0.53 ± 0.2 eV

---

# Mixtures of solids and their lowest-energy products at 0 K

GaCl3 + VCl5: no products of lower energy found
CCl4 + TlCl3: no products of lower energy found
BeSe + La2Se3: no products of lower energy found
Tm2S3 + 2 Ho → Tm + 2 HoS + TmS   -1.76 ± 0.2 eV
RbCl + V: no products of lower energy found
LaCl3 + NaCl: no products of lower energy found
BaO + BeO: no products of lower energy found
HoI3 + CrI3: no products of lower energy found
CuSe + Be → Cu + BeSe   -1.67 ± 0.12 eV
Ga2O3 + 2 Pr2O3 → Pr3GaO6 + PrGaO3   -0.86 ± 0.2 eV

---

# Relaxed crystal structures (±0.07 eV per atom)

Tm6Co2Ga
Space group Immm (No. 71), 36 atoms in the conventional cell
Cell: a = 9.081 Å, b = 9.281 Å, c = 9.741 Å
Tm ×8 at 0.5000 0.3020 0.7601; neighbours 2 Co at 2.69–3.13 Å, 2 Ga at 2.97–3.13 Å, 12 Tm at 3.36–4.67 Å
Tm ×8 at 0.7203 0.1825 0.5000; neighbours 3 Co at 2.85–2.94 Å, 2 Ga at 3.05–3.56 Å, 10 Tm at 3.39–4.00 Å
Tm ×8 at 0.8083 0.5000 0.6742; neighbours 3 Co at 2.69–2.84 Å, 1 Ga at 3.27 Å, 10 Tm at 3.36–3.61 Å
Ga ×2 at 0.0000 0.0000 0.5000; neighbours 8 Tm at 2.97–3.05 Å, 2 Co at 3.18 Å
Ga ×2 at 0.0000 0.0000 0.0000; neighbours 12 Tm at 3.13–3.56 Å
Co ×4 at 0.0000 0.5000 0.8841; neighbours 1 Co at 2.26 Å, 8 Tm at 2.69–3.13 Å
Co ×4 at 0.0000 0.3426 0.5000; neighbours 8 Tm at 2.69–2.94 Å, 1 Co at 2.92 Å, 1 Ga at 3.18 Å
Volume 205.2 Å³ per formula unit, formation energy -2.80 eV per formula unit

U4CoGa12
Space group Im-3m (No. 229), 34 atoms in the conventional cell
Cell: a = 8.505 Å
U ×8 at 0.2500 0.2500 0.2500; neighbours 12 Ga at 3.01 Å, 2 Co at 3.68 Å, 6 U at 4.25 Å
Ga ×12 at 0.0000 0.5000 0.2500; neighbours 8 Ga at 2.81–3.01 Å, 4 U at 3.01 Å
Ga ×12 at 0.2844 0.0000 0.0000; neighbours 1 Co at 2.42 Å, 4 Ga at 2.81 Å, 4 U at 3.02 Å
Co ×2 at 0.0000 0.0000 0.0000; neighbours 6 Ga at 2.42 Å, 8 U at 3.68 Å
Volume 307.6 Å³ per formula unit, formation energy -7.76 eV per formula unit
Same arrangement of atoms: Tb4FeGa12, Ho4PtGa12, Tb4AgGa12, Dy4PdGa12

---

# Relaxed crystal structures (±0.05 eV/atom)

Ho8CoGa3
Space group P6_3mc (No. 186), 24 atoms in the conventional cell
Cell: a = 9.919 Å, c = 6.746 Å
Ho ×6 at 0.8277 0.6555 0.0079
Ho ×2 at 0.6667 0.3333 0.3318
Ho ×6 at 0.5342 0.0684 0.7071
Ho ×2 at 0.0000 0.0000 0.7302
Ga ×6 at 0.8357 0.6713 0.4629
Co ×2 at 0.6667 0.3333 0.9413
Volume 287.4 Å³ per formula unit, formation energy -0.455 eV/atom

---

CoInGaS4
Space group P3m1 (No. 156), 7 atoms in the conventional cell
Cell: a = 3.732 Å, c = 12.296 Å
In ×1 at 0.0000 0.0000 0.7875
Ga ×1 at 0.6667 0.3333 0.2133
Co ×1 at 0.3333 0.6667 0.4928
S ×1 at 0.6667 0.3333 0.8852
S ×1 at 0.0000 0.0000 0.1349
S ×1 at 0.6667 0.3333 0.3913
S ×1 at 0.0000 0.0000 0.5951
Volume 148.4 Å³ per formula unit, formation energy -0.665 eV/atom

---

CoIrGa2
Space group Fm-3m (No. 225), 16 atoms in the conventional cell
Cell: a = 5.914 Å
Ga ×8 at 0.2500 0.2500 0.2500
Co ×4 at 0.5000 0.0000 0.5000
Ir ×4 at 0.5000 0.0000 0.0000
Volume 51.7 Å³ per formula unit, formation energy -0.404 eV/atom

---

LaCo3Ga2
Space group P6/mmm (No. 191), 18 atoms in the conventional cell
Cell: a = 9.169 Å, c = 3.852 Å
La ×1 at 0.0000 0.0000 0.0000
La ×2 at 0.3333 0.6667 0.5000
Ga ×6 at 0.6848 0.0000 0.5000
Co ×3 at 0.5000 0.0000 0.0000
Co ×6 at 0.1810 0.3619 0.0000
Volume 93.5 Å³ per formula unit, formation energy -0.351 eV/atom

---

La10Co7Ga3
Space group Pmc2_1 (No. 26), 40 atoms in the conventional cell
Cell: a = 4.107 Å, b = 9.958 Å, c = 23.960 Å
La ×2 at 0.0000 0.6517 0.5539
La ×2 at 0.5000 0.8361 0.4443
La ×2 at 0.0000 0.4856 0.6923
La ×2 at 0.5000 0.9969 0.3036
La ×2 at 0.0000 0.0998 0.5225
La ×2 at 0.5000 0.3904 0.4777
La ×2 at 0.0000 0.7019 0.8535
La ×2 at 0.5000 0.8123 0.1578
La ×2 at 0.0000 0.8662 0.6826
La ×2 at 0.5000 0.6263 0.3126
Ga ×2 at 0.5000 0.3122 0.2515
Ga ×2 at 0.0000 0.4048 0.9152
Ga ×2 at 0.5000 0.1064 0.0826
Co ×2 at 0.0000 0.1913 0.8553
Co ×2 at 0.5000 0.3235 0.1431
Co ×2 at 0.0000 0.6441 0.0776
Co ×2 at 0.5000 0.8681 0.9228
Co ×2 at 0.0000 0.9686 0.8984
Co ×2 at 0.5000 0.5531 0.1001
Co ×2 at 0.0000 0.1956 0.7529
Volume 489.9 Å³ per formula unit, formation energy -0.218 eV/atom

---

La2CoGa7
Space group P-4m2 (No. 115), 10 atoms in the conventional cell
Cell: a = 4.247 Å, c = 10.612 Å
La ×2 at 0.5000 0.0000 0.7545
Ga ×2 at 0.0000 0.5000 0.8767
Ga ×2 at 0.5000 0.0000 0.3592
Ga ×1 at 0.0000 0.0000 0.5000
Ga ×1 at 0.0000 0.0000 0.0000
Ga ×1 at 0.5000 0.5000 0.5000
Co ×1 at 0.5000 0.5000 0.0000
Volume 191.4 Å³ per formula unit, formation energy -0.558 eV/atom

---

CoLa2GaO6
Space group R-3 (No. 148), 30 atoms in the conventional cell
Cell: a = 5.450 Å, c = 13.086 Å
La ×6 at 0.6667 0.3333 0.0839
Ga ×3 at 0.6667 0.3333 0.8333
Co ×3 at 0.3333 0.6667 0.6667
O ×18 at 0.4444 0.9958 0.7492
Volume 112.2 Å³ per formula unit, formation energy -2.834 eV/atom

---

Sr3Co9La7GaO30
Space group C2 (No. 5), 200 atoms in the conventional cell
Cell: a = 9.293 Å, b = 5.429 Å, c = 44.254 Å, β = 93.27 °
Sr ×4 at 0.7576 0.0822 0.2506
Sr ×4 at 0.4570 0.0827 0.3503
Sr ×4 at 0.1543 0.0695 0.4501
La ×4 at 0.1071 0.0912 0.3008
La ×4 at 0.8056 0.0742 0.4006
La ×2 at 0.5000 0.0768 0.5000
La ×4 at 0.9453 0.0658 0.8491
La ×4 at 0.6478 0.0719 0.9504
La ×4 at 0.5912 0.0733 0.7980
La ×4 at 0.2956 0.0695 0.9005
La ×2 at 0.0000 0.0697 0.0000
Ga ×4 at 0.8270 0.0739 0.4757
Co ×4 at 0.0827 0.0786 0.2262
Co ×4 at 0.7806 0.0845 0.3248
Co ×4 at 0.4810 0.0714 0.4247
Co ×4 at 0.4337 0.0841 0.2758
Co ×4 at 0.1317 0.0773 0.3751
Co ×4 at 0.6759 0.0706 0.0249
Co ×4 at 0.6200 0.0679 0.8748
Co ×4 at 0.2696 0.0652 0.8250
Co ×4 at 0.9724 0.0745 0.9255
O ×4 at 0.5223 0.8345 0.2547
O ×4 at 0.6067 0.1458 0.3002
O ×4 at 0.3751 0.8433 0.3033
O ×4 at 0.4977 0.3237 0.2476
O ×4 at 0.7179 0.3268 0.3522
O ×4 at 0.2675 0.0421 0.2502
O ×4 at 0.3131 0.1227 0.4001
O ×4 at 0.8366 0.8421 0.2964
O ×4 at 0.5710 0.3116 0.4026
O ×4 at 0.6931 0.8364 0.3459
O ×4 at 0.4218 0.3099 0.4520
O ×4 at 0.9501 0.0442 0.3486
O ×2 at 0.0000 0.1306 0.5000
O ×4 at 0.5421 0.8222 0.3973
O ×4 at 0.7706 0.8190 0.5024
O ×4 at 0.3895 0.8198 0.4454
O ×4 at 0.6520 0.0265 0.4482
O ×4 at 0.5973 0.6246 0.8016
O ×4 at 0.3609 0.3244 0.8052
O ×4 at 0.7101 0.7899 0.8547
O ×4 at 0.8008 0.1219 0.9014
O ×4 at 0.3340 0.8301 0.7974
O ×4 at 0.5561 0.8418 0.9062
O ×4 at 0.6800 0.2976 0.8444
O ×4 at 0.4085 0.7922 0.9564
O ×4 at 0.4388 0.0121 0.8504
O ×2 at 0.5000 0.1265 0.0000
O ×4 at 0.5361 0.3557 0.8958
O ×4 at 0.7591 0.3531 0.0059
O ×4 at 0.3885 0.2874 0.9445
O ×4 at 0.1493 0.0155 0.9506
Volume 557.2 Å³ per formula unit, formation energy -2.411 eV/atom

---

# E8CoGa3 in P6_3mc (No. 186): E = Ce, Pr, Nd and Ho (±1.2 kcal/mol per atom)

compound: Ce8CoGa3, Pr8CoGa3, Nd8CoGa3, Ho8CoGa3
a (Å): 10.382, 10.373, 10.297, 9.919
c (Å): 6.641, 6.849, 6.849, 6.746
volume per formula unit (Å³): 310.0, 319.1, 314.4, 287.4
formation energy from the elements (kcal/mol): -106, -109, -112, -126

---

# Q6Co7Ga21 in P4/mbm (No. 127): Q = Gd, Tb, Dy, Ho, Er, Tm and Lu (±0.05 eV/atom)

compound    a (Å)   c (Å)  volume per formula unit (Å³)  Q–Ga distance (Å)  energy of formation (eV/atom)
Gd6Co7Ga21  16.592  4.147  570.9                         2.90               -0.538
Tb6Co7Ga21  16.529  4.131  564.3                         2.89               -0.549
Dy6Co7Ga21  16.494  4.122  560.7                         2.88               -0.553
Ho6Co7Ga21  16.465  4.113  557.6                         2.87               -0.554
Er6Co7Ga21  16.434  4.104  554.2                         2.86               -0.551
Tm6Co7Ga21  16.409  4.096  551.4                         2.85               -0.543
Lu6Co7Ga21  16.369  4.079  546.4                         2.84               -0.520